Reaction energies between solids at 0 K (computed, machine-learned potential)

3 K2S + 2 GaI3 = 6 KI + Ga2S3   -204 ± 9 kcal/mol
3 AgF + LuBr3 = 3 AgBr + LuF3   -140 ± 1.7 kcal/mol
2 GaI3 + La2Se3 = Ga2Se3 + 2 LaI3   -34 ± 9 kcal/mol

---

Bond lengths by coordination number

bond,neighbours,"average length, median (Å)","average length, middle 80% (Å)",crystals,example
K–S,4,3.15,3.12–3.30,14,RbKS
K–S,5,3.22,3.14–3.39,12,K6Sn2S7
K–S,6,3.22,3.11–3.36,88,KTbS2
K–S,7,3.31,3.22–3.42,38,K2Au2SnS4
K–S,8,3.36,3.25–3.48,110,RbK5Zn4Sn5S17
K–S,9,3.36,3.28–3.55,18,K6Nb4S25
K–S,10,3.49,3.22–3.59,12,K2Pd3US6

---

Reaction energies between solids at 0 K

K2S + 2 AgBr → 2 KBr + Ag2S
Formation energies (eV): K2S -3.761; AgBr -0.974; KBr -4.010; Ag2S -0.309.
ΔE = 2×(-4.010) + 1×(-0.309) − 1×(-3.761) − 2×(-0.974) ≈ -2.62 ± 0.16 eV

Al2Se3 + 2 ScN → 2 AlN + Sc2Se3
Formation energies (eV): Al2Se3 -5.27; ScN -4.27; AlN -3.26; Sc2Se3 -9.85.
ΔE = 2×(-3.26) + 1×(-9.85) − 1×(-5.27) − 2×(-4.27) = -2.56 ± 0.3 eV

---

Lowest-energy products of mixtures of solids, 0 K

K2S + Cu: no products of lower energy found
WBr6 + BaBr2: no products of lower energy found

---

Crystal structure (±0.03 eV per atom)

### K2S3O6
Space group Pnma (No. 62), 44 atoms in the conventional cell
Cell: a = 9.727 Å, b = 5.653 Å, c = 13.521 Å
K ×4 at 0.3208 0.2500 0.7387
K ×4 at 0.3724 0.2500 0.4075
S ×4 at 0.1973 0.2500 0.0288
S ×4 at 0.4099 0.2500 0.0271
S ×4 at 0.4715 0.2500 0.1756
O ×8 at 0.8526 0.9636 0.9237
O ×8 at 0.5801 0.9641 0.7785
O ×4 at 0.1758 0.2500 0.9221
O ×4 at 0.8804 0.7500 0.6620
Volume 185.9 Å³ per formula unit, formation energy -18.39 eV per formula unit

---

Polymorphs of KLiSO4 (±5 kJ/mol)

A) P6_3, 96.5 Å³ per formula unit, relative energy 0.2 kJ/mol; a = 5.080 Å, c = 8.638 Å
   K (0.000, 0.000, 0.490): 9 O at 2.81–2.95 Å
   Li (0.667, 0.333, 0.303): 4 O at 1.90–1.91 Å
   S (0.667, 0.333, 0.692): 4 O at 1.47 Å
   O (0.665, 0.058, 0.748): 1 S at 1.47 Å, 1 Li at 1.91 Å, 2 K at 2.81–2.91 Å
   O (0.667, 0.333, 0.522): 1 S at 1.47 Å, 1 Li at 1.90 Å, 3 K at 2.95 Å
B) Pna2_1, 95.6 Å³ per formula unit, relative energy 3.1 kJ/mol; a = 8.338 Å, b = 8.860 Å, c = 5.178 Å
   K (0.497, 0.242, 0.707): 9 O at 2.70–3.09 Å
   Li (0.806, 0.915, 0.712): 4 O at 1.89–1.95 Å
   S (0.291, 0.421, 0.212): 4 O at 1.47 Å
   O (0.225, 0.432, 0.948): 1 S at 1.48 Å, 1 Li at 1.95 Å, 2 K at 2.74–3.09 Å
   O (0.761, 0.447, 0.863): 1 S at 1.48 Å, 1 Li at 1.91 Å, 2 K at 2.70–2.97 Å
   O (0.967, 0.082, 0.197): 1 S at 1.47 Å, 1 Li at 1.89 Å, 3 K at 2.99–3.08 Å
   O (0.265, 0.782, 0.840): 1 S at 1.47 Å, 1 Li at 1.90 Å, 2 K at 2.76–2.91 Å
C) P31c, 96.4 Å³ per formula unit, relative energy 0.0 kJ/mol; a = 5.079 Å, c = 8.634 Å
   K (0.000, 0.000, 0.181): 9 O at 2.80–2.95 Å
   Li (0.333, 0.667, 0.493): 4 O at 1.89–1.91 Å
   S (0.333, 0.667, 0.883): 4 O at 1.47 Å
   O (0.942, 0.335, 0.438): 1 S at 1.47 Å, 1 Li at 1.91 Å, 2 K at 2.80–2.90 Å
   O (0.333, 0.667, 0.713): 1 S at 1.47 Å, 1 Li at 1.89 Å, 3 K at 2.95 Å

---

Crystal structures (±3 kJ/mol per atom)

### K3VS4
Space group Pnma (No. 62), 32 atoms in the conventional cell
Cell: a = 9.071 Å, b = 10.425 Å, c = 9.089 Å
K ×8 at 0.0516 0.9556 0.2069; neighbours 7 S at 3.14–3.40 Å
K ×4 at 0.1392 0.2500 0.4130; neighbours 7 S at 3.10–3.67 Å
V ×4 at 0.7834 0.7500 0.0156; neighbours 4 S at 2.15–2.17 Å
S ×8 at 0.3319 0.0798 0.0509; neighbours 1 V at 2.15 Å, 5 K at 3.19–3.67 Å
S ×4 at 0.1982 0.2500 0.7486; neighbours 1 V at 2.15 Å, 5 K at 3.10–3.14 Å
S ×4 at 0.9974 0.2500 0.0788; neighbours 1 V at 2.17 Å, 6 K at 3.25–3.40 Å
Volume 214.9 Å³ per formula unit, formation energy -1004 kJ/mol

---

### KV10S16
Space group P2/c (No. 13), 54 atoms in the conventional cell
Cell: a = 8.422 Å, b = 6.466 Å, c = 17.291 Å, β = 103.84 °
K ×2 at 0.0000 0.3761 0.2500; neighbours 10 S at 3.14–3.27 Å
V ×4 at 0.1419 0.6251 0.5404; neighbours 6 S at 2.27–2.51 Å
V ×4 at 0.1405 0.1249 0.5399; neighbours 6 S at 2.27–2.49 Å
V ×4 at 0.4899 0.3744 0.3967; neighbours 6 S at 2.25–2.56 Å
V ×4 at 0.4914 0.8755 0.3964; neighbours 6 S at 2.27–2.57 Å
V ×2 at 0.5000 0.6439 0.2500; neighbours 6 S at 2.32–2.42 Å
V ×2 at 0.5000 0.1063 0.2500; neighbours 6 S at 2.32–2.42 Å
S ×4 at 0.6743 0.6249 0.8218; neighbours 4 V at 2.25–2.51 Å, 1 K at 3.27 Å
S ×4 at 0.6855 0.8749 0.3251; neighbours 4 V at 2.27–2.44 Å
S ×4 at 0.0064 0.6258 0.4099; neighbours 3 V at 2.27–2.33 Å, 1 K at 3.19 Å
S ×4 at 0.0050 0.1243 0.4092; neighbours 3 V at 2.27–2.33 Å, 1 K at 3.19 Å
S ×4 at 0.3427 0.3750 0.5104; neighbours 5 V at 2.47–2.56 Å
S ×4 at 0.3434 0.8750 0.5102; neighbours 5 V at 2.46–2.57 Å
S ×4 at 0.3115 0.6286 0.3339; neighbours 3 V at 2.29–2.40 Å, 1 K at 3.14 Å
S ×4 at 0.3110 0.1214 0.3337; neighbours 3 V at 2.29–2.40 Å, 1 K at 3.14 Å
Volume 457.1 Å³ per formula unit, formation energy -2961 kJ/mol

---

### K2ZnS2
Space group Ibam (No. 72), 20 atoms in the conventional cell
Cell: a = 6.661 Å, b = 12.525 Å, c = 6.137 Å
K ×8 at 0.1662 0.3541 0.5000; neighbours 6 S at 3.15–3.54 Å
Zn ×4 at 0.5000 0.5000 0.2500; neighbours 4 S at 2.38 Å
S ×8 at 0.8088 0.1033 0.0000; neighbours 2 Zn at 2.38 Å, 6 K at 3.15–3.54 Å
Volume 128.0 Å³ per formula unit, formation energy -620 kJ/mol

---

### K6ZnS4
Space group P6_3mc (No. 186), 22 atoms in the conventional cell
Cell: a = 9.721 Å, c = 7.571 Å
K ×6 at 0.1471 0.8529 0.4551; neighbours 4 S at 3.09–3.14 Å
K ×6 at 0.5276 0.4724 0.6344; neighbours 6 S at 3.17–3.62 Å
Zn ×2 at 0.3333 0.6667 0.7493; neighbours 4 S at 2.42 Å
S ×2 at 0.3333 0.6667 0.4300; neighbours 1 Zn at 2.42 Å, 9 K at 3.14–3.62 Å
S ×6 at 0.1968 0.8032 0.8483; neighbours 1 Zn at 2.42 Å, 7 K at 3.09–3.33 Å
Volume 309.8 Å³ per formula unit, formation energy -1364 kJ/mol

---

### K2Zn3S4
Space group Ibam (No. 72), 36 atoms in the conventional cell
Cell: a = 5.683 Å, b = 10.804 Å, c = 13.110 Å
K ×8 at 0.7350 0.1217 0.0000; neighbours 8 S at 3.27–3.47 Å
Zn ×4 at 0.0000 0.0000 0.2500; neighbours 4 S at 2.35 Å
Zn ×8 at 0.5000 0.2225 0.2500; neighbours 4 S at 2.31–2.45 Å
S ×16 at 0.2232 0.8681 0.6448; neighbours 3 Zn at 2.31–2.45 Å, 4 K at 3.27–3.47 Å
Volume 201.2 Å³ per formula unit, formation energy -1026 kJ/mol

---

### K2Zn3S4
Space group Pnma (No. 62), 36 atoms in the conventional cell
Cell: a = 13.366 Å, b = 9.923 Å, c = 6.087 Å
K ×4 at 0.5000 0.0000 0.0000; neighbours 6 S at 3.13–3.33 Å
K ×4 at 0.9650 0.2500 0.0239; neighbours 7 S at 3.24–3.44 Å
Zn ×4 at 0.7077 0.2500 0.7430; neighbours 4 S at 2.30–2.43 Å
Zn ×8 at 0.7447 0.9030 0.8144; neighbours 4 S at 2.32–2.46 Å
S ×4 at 0.6595 0.2500 0.1049; neighbours 3 Zn at 2.30–2.36 Å, 3 K at 3.33–3.44 Å
S ×4 at 0.8583 0.2500 0.5371; neighbours 3 Zn at 2.37–2.46 Å, 4 K at 3.13–3.43 Å
S ×8 at 0.8559 0.9614 0.0972; neighbours 3 Zn at 2.32–2.43 Å, 3 K at 3.14–3.27 Å
Volume 201.8 Å³ per formula unit, formation energy -1025 kJ/mol

---

Reaction energies between solids at 0 K

3 K2S + 2 GaCl3 → 6 KCl + Ga2S3   -9.40 ± 0.4 eV
Ag2S + BaCl2 → 2 AgCl + BaS   1.73 ± 0.14 eV
2 Cs2Se + HfBr4 → 4 CsBr + HfSe2   -6.10 ± 0.3 eV
3 BeF2 + Nd2O3 → 3 BeO + 2 NdF3   -3.30 ± 0.2 eV
2 MgO + HfI4 → 2 MgI2 + HfO2   -1.59 ± 0.15 eV
2 Nd2S3 + 3 HfBr4 → 4 NdBr3 + 3 HfS2   -4.66 ± 0.6 eV
2 Na2Te + HfF4 → 4 NaF + HfTe2   -0.08 ± 0.3 eV
3 ZnI2 + 2 ScBr3 → 3 ZnBr2 + 2 ScI3   1.14 ± 0.12 eV
3 Cs2O + Sc2S3 → 3 Cs2S + Sc2O3   -9.53 ± 0.3 eV
Cd3N2 + Y2S3 → 3 CdS + 2 YN   -2.70 ± 0.3 eV

---

3 K2S + Al2O3 = 3 K2O + Al2S3   11.25 ± 0.3 eV
3 SrS + 2 LaI3 = 3 SrI2 + La2S3   -1.24 ± 0.3 eV
3 BeBr2 + Y2Te3 = 3 BeTe + 2 YBr3   -1.21 ± 0.4 eV

---

Lowest-energy products of mixtures of solids, 0 K

K2S + In2S3 → 2 KInS2   −166 ± 18 kJ/mol
TcF4 + RuF4: no products of lower energy found
ReSe2 + PdSe: no products of lower energy found
2 InBr3 + 3 Ba → 2 In + 3 BaBr2   −1481 ± 20 kJ/mol
GaF3 + Ag: no products of lower energy found
SiF4 + Cd: no products of lower energy found